Lowest-energy products of mixtures of solids, 0 K (calculated, machine-learned potential)

5 ZnO + 2 Ta → 5 Zn + Ta2O5   -3.22 ± 0.2 eV
BiCl3 + Sc → Bi + ScCl3   -5.83 ± 0.1 eV
CCl3 + 3 K → C + 3 KCl   -12.44 ± 0.14 eV
3 ZrO2 + 4 Pm → 3 Zr + 2 Pm2O3   -3.83 ± 0.3 eV
2 Ce2S3 + 3 SiS2 → Ce4Si3S12   -0.87 ± 0.4 eV
NbBr5 + PbBr2: no products of lower energy found
13 Be3N2 + 29 U → 3 Be13U + 26 UN   -4.71 ± 3 eV
Tm2Te3 + Tl2Te → 2 TmTlTe2   -0.50 ± 0.2 eV

* * *

NdI3 + IrI3: no products of lower energy found
AcBr3 + BBr3: no products of lower energy found
SiO2 + Pb: no products of lower energy found

* * *

Cr2O3 + Cd: no products of lower energy found
CeI3 + Ni: no products of lower energy found
YBr3 + TcBr4: no products of lower energy found
4 GaCl3 + 3 Hf -> 4 Ga + 3 HfCl4   -921 ± 40 kJ/mol
BeO + Tl2O: no products of lower energy found
CdTe + Ag: no products of lower energy found
HoCl3 + 3 Li -> Ho + 3 LiCl   -263 ± 13 kJ/mol
Na2S + MgS: no products of lower energy found

* * *

HgS + Sb2S3: no products of lower energy found
KBr + AgBr: no products of lower energy found
EuS + Mg: no products of lower energy found
2 ThSe2 + 2 PuSe2 = Pu2Se3 + Th2Se5   -6 ± 30 kJ/mol
2 P2Se5 + Gd2Se3 = 5 Se + 2 GdSe2 + 4 PSe   -33 ± 70 kJ/mol
Ge3N4 + 4 Nd = 3 Ge + 4 NdN   -1105 ± 90 kJ/mol
Pm2S3 + Y2S3: no products of lower energy found
GeTe + UTe3: no products of lower energy found
La2O3 + V: no products of lower energy found
Tc2O7 + As2O5: no products of lower energy found

* * *

2 PbS2 + B2S3 = 2 S + Pb2B2S5   -6 ± 9 kcal/mol
10 CrI3 + 10 Ga = CrGa4 + 9 CrI2 + 6 GaI2   -63 ± 18 kcal/mol
3 Sm2Se3 + In = InSe + 2 Sm3Se4   -4 ± 14 kcal/mol
2 HgI2 + Ni = Hg2I2 + NiI2   -1 ± 3 kcal/mol
WF6 + CF4: no products of lower energy found
PmBr3 + Hf: no products of lower energy found

* * *

4 AuBr3 + 3 Ti → 4 Au + 3 TiBr4
Formation energies (eV): AuBr3 -0.41; Ti 0.00; Au 0.00; TiBr4 -6.28.
ΔE = 4×(0.00) + 3×(-6.28) − 4×(-0.41) − 3×(0.00) = -17.20 ± 0.4 eV

TiF4 + RhF3: no products of lower energy found

Na2Se + Mg: no products of lower energy found

TcF4 + BF3: no products of lower energy found

Ho2Te3 + 2 Nd → Ho + HoTe + 2 NdTe
Formation energies (eV): Ho2Te3 -8.236; Nd 0.000; Ho 0.000; HoTe -3.072; NdTe -3.384.
ΔE = 1×(0.000) + 1×(-3.072) + 2×(-3.384) − 1×(-8.236) − 2×(0.000) ≈ -1.60 ± 0.3 eV

CeO2 + IrO2: no products of lower energy found